Relaxed crystal structures (computed, ±3 kJ/mol per atom)

Rb2LiInCl6
Space group Fm-3m (No. 225), 40 atoms in the conventional cell
Cell: a = 10.029 Å
Rb ×8; neighbours 12 Cl at 3.55 Å
Li ×4; neighbours 6 Cl at 2.52 Å
In ×4; neighbours 6 Cl at 2.49 Å
Cl ×24; neighbours 1 In at 2.49 Å, 1 Li at 2.52 Å, 4 Rb at 3.55 Å
Volume 252.2 Å³ per formula unit, formation energy -1869 kJ/mol

Na3InCl6
Space group P-31c (No. 163), 20 atoms in the conventional cell
Cell: a = 6.833 Å, c = 12.289 Å
Na ×4; neighbours 6 Cl at 2.73–2.89 Å
Na ×2; neighbours 6 Cl at 2.78 Å
In ×2; neighbours 6 Cl at 2.51 Å
Cl ×12; neighbours 1 In at 2.51 Å, 3 Na at 2.73–2.89 Å
Volume 248.5 Å³ per formula unit, formation energy -1771 kJ/mol